Crystal structures (computed, machine-learned potential, ±1.2 kcal/mol per atom)

### MgLaFeVO6
Space group Pc (No. 7), 20 atoms in the conventional cell
Cell: a = 5.295 Å, b = 5.393 Å, c = 9.261 Å, β = 124.73 °
La ×2; neighbours 12 O at 2.32–3.17 Å
Mg ×2; neighbours 6 O at 2.13–2.31 Å
V ×2; neighbours 6 O at 1.86–2.04 Å
Fe ×2; neighbours 6 O at 1.96–2.12 Å
O ×2; neighbours 1 V at 1.99 Å, 1 Fe at 2.04 Å, 1 Mg at 2.13 Å, 2 La at 2.53–3.05 Å
O ×2; neighbours 1 Fe at 1.96 Å, 1 V at 2.04 Å, 1 Mg at 2.15 Å, 2 La at 2.62–2.71 Å
O ×2; neighbours 1 V at 1.87 Å, 1 Fe at 2.12 Å, 1 Mg at 2.22 Å, 2 La at 2.64–2.70 Å
O ×2; neighbours 1 V at 1.95 Å, 1 Fe at 1.98 Å, 1 Mg at 2.20 Å, 2 La at 2.32–3.05 Å
O ×2; neighbours 1 V at 1.89 Å, 1 Fe at 1.97 Å, 1 Mg at 2.29 Å, 2 La at 2.40–3.17 Å
O ×2; neighbours 1 V at 1.86 Å, 1 Fe at 1.99 Å, 1 Mg at 2.31 Å, 2 La at 2.41–3.15 Å
Volume 108.7 Å³ per formula unit, formation energy -627 kcal/mol

---

### ZrAl3
Space group Pm-3m (No. 221), 4 atoms in the conventional cell
Cell: a = 4.080 Å
Zr ×1; neighbours 12 Al at 2.88 Å, 6 Zr at 4.08 Å
Al ×3; neighbours 8 Al at 2.88 Å, 4 Zr at 2.88 Å
Volume 67.9 Å³ per formula unit, formation energy -45 kcal/mol


Crystal structures (±5 kJ/mol per atom)

Ba2ZnAs2
Space group Ibam (No. 72), 20 atoms in the conventional cell
Cell: a = 6.854 Å, b = 13.380 Å, c = 6.528 Å
Ba ×8 at 0.3047 0.6392 0.5000
Zn ×4 at 0.0000 0.5000 0.2500
As ×8 at 0.2969 0.8915 0.5000
Volume 149.7 Å³ per formula unit, formation energy -552 kJ/mol

Na2Cd3Si3O10
Space group C2/c (No. 15), 72 atoms in the conventional cell
Cell: a = 16.431 Å, b = 5.080 Å, c = 10.937 Å, β = 93.92 °
Na ×8 at 0.5465 0.7386 0.4677
Cd ×8 at 0.8420 0.2150 0.2936
Cd ×4 at 0.7500 0.7500 0.5000
Si ×8 at 0.6510 0.1909 0.3991
Si ×4 at 0.5000 0.3146 0.2500
O ×8 at 0.6570 0.5070 0.3959
O ×8 at 0.7212 0.0329 0.3297
O ×8 at 0.5626 0.1062 0.3263
O ×8 at 0.9535 0.9836 0.3479
O ×8 at 0.8517 0.5587 0.9663
Volume 227.7 Å³ per formula unit, formation energy -4251 kJ/mol

MnCu2Al
Space group Fm-3m (No. 225), 16 atoms in the conventional cell
Cell: a = 5.938 Å
Mn ×4 at 0.0000 0.0000 0.0000
Al ×4 at 0.0000 0.5000 0.0000
Cu ×8 at 0.7500 0.7500 0.2500
Volume 52.4 Å³ per formula unit, formation energy -67 kJ/mol
Same arrangement of atoms: Li2PdAg, Hf2ReCo, CrRu2Ga, LiLu2Re

BaAl2P2O10
Space group P-1 (No. 2), 15 atoms in the conventional cell
Cell: a = 4.868 Å, b = 6.013 Å, c = 6.633 Å, α = 110.19 °, β = 106.10 °, γ = 92.26 °
Ba ×1 at 0.0000 0.0000 0.0000
Al ×2 at 0.3004 0.3519 0.7233
P ×2 at 0.3187 0.7987 0.5855
O ×2 at 0.6049 0.7426 0.5398
O ×2 at 0.0842 0.7655 0.3657
O ×2 at 0.3764 0.0568 0.7598
O ×2 at 0.2241 0.6461 0.7028
O ×2 at 0.6397 0.5052 0.9627
Volume 173.1 Å³ per formula unit, formation energy -4197 kJ/mol

Pb3Mn7O15
Space group C2/c (No. 15), 200 atoms in the conventional cell
Cell: a = 17.367 Å, b = 9.886 Å, c = 13.548 Å, β = 92.72 °
Mn ×8 at 0.6686 0.9992 0.6484
Mn ×8 at 0.6668 0.5017 0.0011
Mn ×4 at 0.7500 0.7500 0.5000
Mn ×8 at 0.9187 0.2526 0.9971
Mn ×8 at 0.6640 0.9979 0.8538
Mn ×8 at 0.9154 0.2517 0.4989
Mn ×4 at 0.7500 0.7500 0.0000
Mn ×4 at 0.5000 0.5000 0.5000
Mn ×4 at 0.0000 0.5000 0.0000
Pb ×4 at 0.5000 0.2421 0.2500
Pb ×8 at 0.8073 0.8082 0.2589
Pb ×4 at 0.5000 0.8906 0.2500
Pb ×8 at 0.8683 0.1352 0.2502
O ×8 at 0.9999 0.6781 0.4237
O ×8 at 0.5844 0.9330 0.7605
O ×8 at 0.5027 0.6652 0.0723
O ×8 at 0.9169 0.5922 0.9189
O ×8 at 0.7534 0.9154 0.4206
O ×8 at 0.8374 0.8395 0.9213
O ×8 at 0.6590 0.8266 0.5852
O ×8 at 0.5844 0.5817 0.5740
O ×8 at 0.6751 0.1436 0.7508
O ×8 at 0.5736 0.0943 0.9245
O ×8 at 0.7621 0.9136 0.0764
O ×8 at 0.9196 0.9185 0.0717
O ×8 at 0.7597 0.4052 0.7574
O ×8 at 0.6620 0.6681 0.4302
O ×8 at 0.6623 0.8256 0.9237
Volume 290.4 Å³ per formula unit, formation energy -4319 kJ/mol

CsNbO3
Space group P2_1/c (No. 14), 40 atoms in the conventional cell
Cell: a = 5.109 Å, b = 15.835 Å, c = 9.114 Å, β = 93.23 °
Cs ×4 at 0.6169 0.3926 0.4869
Cs ×4 at 0.0969 0.2422 0.7046
Nb ×4 at 0.0327 0.5012 0.8141
Nb ×4 at 0.5437 0.3960 0.9464
O ×4 at 0.7503 0.3984 0.1339
O ×4 at 0.4385 0.2888 0.9554
O ×4 at 0.3259 0.4351 0.7618
O ×4 at 0.2499 0.4663 0.0389
O ×4 at 0.8328 0.1101 0.3244
O ×4 at 0.8909 0.9560 0.1477
Volume 92.0 Å³ per formula unit, formation energy -1315 kJ/mol